# Crystal structures (calculated, ±0.05 eV per atom)

### SiO2
Space group I4/mmm (No. 139), 96 atoms in the conventional cell
Cell: a = 13.939 Å, c = 9.885 Å
Si ×32; neighbours 4 O at 1.60 Å
O ×16; neighbours 2 Si at 1.61 Å
O ×16; neighbours 2 Si at 1.61 Å
O ×16; neighbours 2 Si at 1.60 Å
O ×16; neighbours 2 Si at 1.60 Å
Volume 60.0 Å³ per formula unit, formation energy -9.45 eV per formula unit

### ZnMnIn4S8
Space group Cm (No. 8), 28 atoms in the conventional cell
Cell: a = 24.778 Å, b = 3.871 Å, c = 6.698 Å, β = 95.30 °
Mn ×2; neighbours 6 S at 2.56–2.62 Å
Zn ×2; neighbours 4 S at 2.34–2.38 Å
In ×2; neighbours 4 S at 2.39–2.48 Å
In ×2; neighbours 4 S at 2.40–2.48 Å
In ×2; neighbours 6 S at 2.55–2.69 Å
In ×2; neighbours 4 S at 2.43–2.46 Å
S ×2; neighbours 2 Zn at 2.34 Å, 1 In at 2.43 Å
S ×2; neighbours 1 Zn at 2.38 Å, 2 In at 2.46 Å
S ×2; neighbours 2 In at 2.46–2.55 Å, 2 Mn at 2.56 Å
S ×2; neighbours 1 Zn at 2.36 Å, 2 In at 2.56 Å, 1 Mn at 2.56 Å
S ×2; neighbours 3 In at 2.48 Å
S ×2; neighbours 3 In at 2.48 Å
S ×2; neighbours 2 In at 2.39–2.65 Å, 2 Mn at 2.61 Å
S ×2; neighbours 3 In at 2.40–2.69 Å, 1 Mn at 2.62 Å
Volume 319.8 Å³ per formula unit, formation energy -11.80 eV per formula unit

### Nd8Ni18P11
Space group P-6m2 (No. 187), 74 atoms in the conventional cell
Cell: a = 18.195 Å, c = 3.870 Å
Nd ×3; neighbours 8 P at 2.95–3.72 Å, 10 Ni at 2.95–3.09 Å, 4 Nd at 3.87–3.90 Å
Nd ×3; neighbours 7 P at 2.96–3.63 Å, 8 Ni at 3.00–3.08 Å, 6 Nd at 3.87–3.99 Å
Nd ×3; neighbours 12 Ni at 2.92–3.16 Å, 6 P at 3.05–3.67 Å, 4 Nd at 3.87–4.06 Å
Nd ×6; neighbours 7 P at 2.96–3.65 Å, 8 Ni at 2.98–3.10 Å, 6 Nd at 3.87–4.06 Å
Nd ×1; neighbours 6 P at 2.99 Å, 6 Ni at 3.01 Å, 8 Nd at 3.87–3.96 Å
Ni ×3; neighbours 8 Ni at 2.38–2.51 Å, 2 Nd at 2.92 Å
Ni ×6; neighbours 4 P at 2.31–2.35 Å, 4 Ni at 2.74–2.77 Å, 4 Nd at 3.08 Å
Ni ×6; neighbours 4 P at 2.31–2.34 Å, 4 Ni at 2.65–2.74 Å, 4 Nd at 3.09–3.16 Å
Ni ×3; neighbours 4 P at 2.30–2.33 Å, 4 Ni at 2.77 Å, 4 Nd at 3.07 Å
Ni ×3; neighbours 3 P at 2.27 Å, 6 Nd at 2.95–3.00 Å
Ni ×3; neighbours 3 P at 2.27–2.29 Å, 6 Nd at 2.98–3.01 Å
Ni ×6; neighbours 3 P at 2.22–2.35 Å, 6 Ni at 2.40–2.77 Å, 3 Nd at 3.05 Å
Ni ×3; neighbours 1 P at 2.16 Å, 10 Ni at 2.45–2.79 Å, 2 Nd at 3.08 Å
Ni ×3; neighbours 3 P at 2.25–2.30 Å, 6 Nd at 3.01–3.06 Å
P ×1; neighbours 3 Ni at 2.28 Å, 6 Nd at 3.01 Å
P ×3; neighbours 5 Ni at 2.27–2.35 Å, 5 Nd at 2.98–3.63 Å
P ×6; neighbours 5 Ni at 2.27–2.34 Å, 5 Nd at 2.96–3.65 Å
P ×3; neighbours 7 Ni at 2.16–2.35 Å, 4 Nd at 2.95–3.67 Å
P ×6; neighbours 5 Ni at 2.22–2.33 Å, 5 Nd at 2.96–3.72 Å
P ×3; neighbours 3 Ni at 2.29 Å, 6 Nd at 2.99–3.01 Å
Volume 554.8 Å³ per formula unit, formation energy -37.58 eV per formula unit

### KNa2P
Space group R3m (No. 160), 12 atoms in the conventional cell
Cell: a = 4.917 Å, c = 17.026 Å
K ×3; neighbours 10 Na at 3.19–4.47 Å, 4 P at 3.37–3.66 Å, 6 K at 4.92 Å
Na ×3; neighbours 3 P at 2.97 Å, 3 Na at 3.00 Å, 4 K at 3.19–3.77 Å
Na ×3; neighbours 3 P at 2.84 Å, 3 Na at 3.00 Å, 6 K at 3.61–4.47 Å
P ×3; neighbours 6 Na at 2.84–2.97 Å, 4 K at 3.37–3.66 Å
Volume 118.8 Å³ per formula unit, formation energy -1.39 eV per formula unit

### Sr8MgMn6O20
Space group P1 (No. 1), 35 atoms in the conventional cell
Cell: a = 5.607 Å, b = 6.601 Å, c = 13.477 Å, α = 87.95 °, β = 84.52 °, γ = 67.94 °
Sr ×1; neighbours 10 O at 2.45–3.38 Å
Sr ×1; neighbours 10 O at 2.50–3.11 Å
Sr ×1; neighbours 7 O at 2.36–2.88 Å
Sr ×1; neighbours 9 O at 2.45–3.28 Å
Sr ×1; neighbours 9 O at 2.43–2.89 Å
Sr ×1; neighbours 7 O at 2.43–3.12 Å
Sr ×1; neighbours 9 O at 2.35–2.94 Å
Sr ×1; neighbours 10 O at 2.41–3.03 Å
Mg ×1; neighbours 4 O at 1.95–1.99 Å
Mn ×1; neighbours 6 O at 1.87–2.19 Å, 1 Mn at 2.63 Å
Mn ×1; neighbours 6 O at 1.78–2.14 Å, 1 Mn at 2.65 Å
Mn ×1; neighbours 5 O at 1.77–2.11 Å, 1 Mn at 2.51 Å
Mn ×1; neighbours 6 O at 1.82–2.02 Å, 1 Mn at 2.50 Å
Mn ×1; neighbours 6 O at 1.91–2.00 Å, 2 Mn at 2.63 Å
Mn ×1; neighbours 6 O at 1.87–1.96 Å, 2 Mn at 2.50 Å
O ×1; neighbours 2 Mn at 1.87 Å, 4 Sr at 2.52–2.91 Å
O ×1; neighbours 2 Mn at 1.86–1.90 Å, 1 Mg at 1.97 Å, 2 Sr at 2.56–3.01 Å
O ×1; neighbours 1 Mn at 1.89 Å, 1 Mg at 1.95 Å, 2 Sr at 2.47–2.62 Å
O ×1; neighbours 2 Mn at 1.84–2.01 Å, 4 Sr at 2.59–2.76 Å
O ×1; neighbours 2 Mn at 1.91–2.03 Å, 3 Sr at 2.42–3.28 Å
O ×1; neighbours 2 Mn at 1.91–2.19 Å, 4 Sr at 2.43–3.09 Å
O ×1; neighbours 2 Mn at 1.89–1.96 Å, 4 Sr at 2.50–2.94 Å
O ×1; neighbours 2 Mn at 1.87–2.11 Å, 4 Sr at 2.58–2.75 Å
O ×1; neighbours 2 Mn at 1.94–2.00 Å, 4 Sr at 2.43–2.68 Å
O ×1; neighbours 2 Mn at 1.92 Å, 3 Sr at 2.40–2.64 Å
O ×1; neighbours 2 Mn at 1.92 Å, 4 Sr at 2.45–3.03 Å
O ×1; neighbours 2 Mn at 1.95 Å, 4 Sr at 2.62–2.73 Å
O ×1; neighbours 1 Mn at 1.87 Å, 5 Sr at 2.43–3.11 Å
O ×1; neighbours 1 Mn at 1.78 Å, 3 Sr at 2.36–3.20 Å
O ×1; neighbours 2 Mn at 1.93–2.11 Å, 1 Mg at 1.99 Å, 3 Sr at 2.51–2.82 Å
O ×1; neighbours 2 Mn at 1.88–2.02 Å, 4 Sr at 2.52–2.89 Å
O ×1; neighbours 2 Mn at 1.93–2.06 Å, 4 Sr at 2.45–2.93 Å
O ×1; neighbours 1 Mn at 1.77 Å, 3 Sr at 2.35–3.01 Å
O ×1; neighbours 1 Mn at 1.82 Å, 5 Sr at 2.41–3.38 Å
O ×1; neighbours 2 Mn at 1.91–2.14 Å, 1 Mg at 1.96 Å, 2 Sr at 2.50–2.88 Å
Volume 460.2 Å³ per formula unit, formation energy -90.03 eV per formula unit

### Al
Space group I4/mmm (No. 139), 8 atoms in the conventional cell
Cell: a = 3.908 Å, c = 12.329 Å
Al ×4; neighbours 8 Al at 2.67–2.76 Å
Al ×4; neighbours 5 Al at 2.53–2.67 Å
Volume 23.5 Å³ per formula unit, formation energy 0.32 eV per formula unit

* * *

# Crystal structures (±0.7 kcal/mol per atom)

### Ba4In2O7
Space group Cmcm (No. 63), 52 atoms in the conventional cell
Cell: a = 5.881 Å, b = 27.812 Å, c = 5.892 Å
Ba ×4 at 0.0000 0.6863 0.2500; neighbours 6 O at 2.63–2.99 Å
Ba ×4 at 0.0000 0.5528 0.2500; neighbours 9 O at 2.50–2.98 Å
Ba ×4 at 0.0000 0.8145 0.2500; neighbours 6 O at 2.62–3.00 Å
Ba ×4 at 0.0000 0.9515 0.2500; neighbours 9 O at 2.62–3.05 Å
In ×4 at 0.5000 0.8891 0.2500; neighbours 5 O at 2.05–2.08 Å
In ×4 at 0.5000 0.6245 0.2500; neighbours 6 O at 2.14–2.27 Å
O ×16 at 0.2572 0.8714 0.0068; neighbours 2 In at 2.08–2.14 Å, 4 Ba at 2.62–3.05 Å
O ×4 at 0.5000 0.9629 0.2500; neighbours 1 In at 2.05 Å, 5 Ba at 2.50–2.98 Å
O ×4 at 0.5000 0.5456 0.2500; neighbours 1 In at 2.19 Å, 5 Ba at 2.62–2.95 Å
O ×4 at 0.5000 0.7060 0.2500; neighbours 1 In at 2.27 Å, 4 Ba at 2.99 Å
Volume 241.0 Å³ per formula unit, formation energy -740 kcal/mol

### Na10Zn3Ge5P12O48
Space group P1 (No. 1), 234 atoms in the conventional cell
Cell: a = 8.495 Å, b = 14.675 Å, c = 21.147 Å, α = 89.86 °, β = 89.75 °, γ = 89.94 °
Na: neighbours 6 to 8 O at 2.18–3.03 Å
Zn: neighbours 6 O at 1.90–2.29 Å
Ge: neighbours 6 O at 1.79–1.95 Å
P: neighbours 4 O at 1.48–1.59 Å
O: neighbours 1 P at 1.48–1.59 Å, 0 to 1 Ge at 1.79–1.95 Å, 0 to 1 Zn at 1.90–2.29 Å, 0 to 3 Na at 2.18–3.03 Å
Volume 878.8 Å³ per formula unit, formation energy -4241 kcal/mol

### K2AgTaS2
Space group P1 (No. 1), 24 atoms in the conventional cell
Cell: a = 5.679 Å, b = 5.680 Å, c = 21.489 Å, α = 90.03 °, β = 90.14 °, γ = 90.00 °
K ×1 at 0.6825 0.8914 0.3974; neighbours 4 S at 3.06–3.31 Å
K ×1 at 0.1242 0.3903 0.3979; neighbours 4 S at 3.06–3.31 Å
K ×1 at 0.1396 0.8718 0.6024; neighbours 4 S at 3.06–3.31 Å
K ×1 at 0.1203 0.3896 0.1037; neighbours 4 S at 3.06–3.31 Å
K ×1 at 0.6388 0.4300 0.6023; neighbours 4 S at 3.06–3.31 Å
K ×1 at 0.6784 0.8905 0.1034; neighbours 4 S at 3.05–3.31 Å
K ×1 at 0.6414 0.4305 0.8964; neighbours 4 S at 3.06–3.31 Å
K ×1 at 0.1422 0.8728 0.8965; neighbours 4 S at 3.06–3.31 Å
Ta ×1 at 0.3903 0.1513 0.7494; neighbours 4 S at 2.49 Å, 2 Ta at 2.84 Å, 2 Ag at 2.87 Å
Ta ×1 at 0.8904 0.1515 0.7494; neighbours 4 S at 2.49 Å, 2 Ta at 2.84 Å, 2 Ag at 2.87 Å
Ta ×1 at 0.4013 0.1402 0.2506; neighbours 4 S at 2.49 Å, 2 Ta at 2.84 Å, 2 Ag at 2.87 Å
Ta ×1 at 0.4012 0.6403 0.2506; neighbours 4 S at 2.49 Å, 2 Ta at 2.84 Å, 2 Ag at 2.87 Å
Ag ×1 at 0.6401 0.5915 0.7493; neighbours 2 S at 2.69 Å, 2 Ta at 2.87 Å
Ag ×1 at 0.1401 0.7114 0.7494; neighbours 2 S at 2.69 Å, 2 Ta at 2.87 Å
Ag ×1 at 0.9612 0.3900 0.2508; neighbours 2 S at 2.69 Å, 2 Ta at 2.87 Å
Ag ×1 at 0.8414 0.8902 0.2505; neighbours 2 S at 2.69 Å, 2 Ta at 2.87 Å
S ×1 at 0.6411 0.9557 0.8295; neighbours 2 Ta at 2.49 Å, 1 Ag at 2.69 Å, 4 K at 3.06–3.31 Å
S ×1 at 0.1410 0.3475 0.8295; neighbours 2 Ta at 2.49 Å, 1 Ag at 2.69 Å, 4 K at 3.06–3.31 Å
S ×1 at 0.5961 0.3902 0.1704; neighbours 2 Ta at 2.49 Å, 1 Ag at 2.70 Å, 4 K at 3.06–3.31 Å
S ×1 at 0.1396 0.3470 0.6692; neighbours 2 Ta at 2.49 Å, 1 Ag at 2.69 Å, 4 K at 3.06–3.31 Å
S ×1 at 0.2046 0.8900 0.1705; neighbours 2 Ta at 2.49 Å, 1 Ag at 2.69 Å, 4 K at 3.05–3.31 Å
S ×1 at 0.6396 0.9554 0.6692; neighbours 2 Ta at 2.49 Å, 1 Ag at 2.69 Å, 4 K at 3.06–3.31 Å
S ×1 at 0.2065 0.8904 0.3308; neighbours 2 Ta at 2.49 Å, 1 Ag at 2.70 Å, 4 K at 3.06–3.31 Å
S ×1 at 0.5980 0.3905 0.3308; neighbours 2 Ta at 2.49 Å, 1 Ag at 2.69 Å, 4 K at 3.06–3.31 Å
Volume 173.3 Å³ per formula unit, formation energy -96 kcal/mol